Crystal structures (calculated, ±0.03 eV per atom)

Bi16Ru16O55
Space group P1 (No. 1), 174 atoms in the conventional cell
Cell: a = 7.260 Å, b = 7.261 Å, c = 47.624 Å, α = 90.02 °, β = 94.34 °, γ = 119.98 °
Bi: neighbours 6 to 8 O at 2.10–2.90 Å
Ru: neighbours 6 O at 1.95–2.02 Å
O: neighbours 0 to 2 Ru at 1.95–2.02 Å, 1 to 4 Bi at 2.10–2.90 Å
Volume 1083.1 Å³ per formula unit, formation energy -95.98 eV per formula unit

NaTc2N5OF12
Space group P1 (No. 1), 42 atoms in the conventional cell
Cell: a = 5.111 Å, b = 7.961 Å, c = 16.949 Å, α = 87.37 °, β = 82.14 °, γ = 89.98 °
Na ×1 at 0.4183 0.9872 0.5480; neighbours 6 F at 2.24–2.40 Å, 1 N at 2.83 Å
Na ×1 at 0.0924 0.5567 0.9548; neighbours 6 F at 2.24–2.42 Å, 1 N at 2.93 Å
Tc ×1 at 0.7790 0.6458 0.5740; neighbours 5 F at 1.82–1.86 Å, 1 O at 2.05 Å
Tc ×1 at 0.0671 0.2827 0.4616; neighbours 1 O at 1.70 Å, 5 F at 1.82–1.90 Å
Tc ×1 at 0.7282 0.2211 0.9306; neighbours 5 F at 1.82–1.86 Å, 1 O at 2.05 Å
Tc ×1 at 0.4428 0.8332 0.0407; neighbours 1 O at 1.70 Å, 5 F at 1.82–1.90 Å
N ×1 at 0.5338 0.1877 0.6729; neighbours 1 N at 1.13 Å, 1 Na at 2.83 Å
N ×1 at 0.1634 0.7055 0.3653; neighbours 1 N at 1.10 Å
N ×1 at 0.0538 0.7512 0.8059; neighbours 1 N at 1.10 Å, 1 Na at 2.93 Å
N ×1 at 0.2458 0.3063 0.1867; neighbours 1 N at 1.10 Å
N ×1 at 0.3796 0.2529 0.7145; neighbours 1 N at 1.13 Å, 2 F at 1.42–1.44 Å
N ×1 at 0.7273 0.5527 0.2460; neighbours 1 F at 1.32 Å
N ×1 at 0.0856 0.8262 0.7494; neighbours 1 N at 1.10 Å
N ×1 at 0.6832 0.0790 0.2675; neighbours 1 F at 1.32 Å
N ×1 at 0.2091 0.7834 0.3100; neighbours 1 N at 1.10 Å
N ×1 at 0.3214 0.2363 0.1341; neighbours 1 N at 1.10 Å
O ×1 at 0.9339 0.4622 0.5003; neighbours 2 Tc at 1.70–2.05 Å
O ×1 at 0.5764 0.0204 0.0027; neighbours 2 Tc at 1.70–2.05 Å
F ×1 at 0.4740 0.5229 0.5891; neighbours 1 Tc at 1.82 Å
F ×1 at 0.9835 0.3044 0.3607; neighbours 1 Tc at 1.82 Å
F ×1 at 0.0342 0.1031 0.9134; neighbours 1 Tc at 1.82 Å
F ×1 at 0.5278 0.8350 0.1416; neighbours 1 Tc at 1.82 Å
F ×1 at 0.3941 0.3752 0.4262; neighbours 1 Tc at 1.84 Å
F ×1 at 0.9040 0.5333 0.6566; neighbours 1 Tc at 1.82 Å
F ×1 at 0.1156 0.9183 0.0763; neighbours 1 Tc at 1.84 Å
F ×1 at 0.6066 0.1247 0.8469; neighbours 1 Tc at 1.82 Å
F ×1 at 0.6230 0.8132 0.6376; neighbours 1 Tc at 1.86 Å, 1 Na at 2.36 Å
F ×1 at 0.2201 0.0753 0.4377; neighbours 1 Tc at 1.86 Å, 1 Na at 2.33 Å
F ×1 at 0.8758 0.4059 0.8693; neighbours 1 Tc at 1.86 Å, 1 Na at 2.32 Å
F ×1 at 0.2903 0.6210 0.0648; neighbours 1 Tc at 1.86 Å, 1 Na at 2.32 Å
F ×1 at 0.0905 0.7692 0.5533; neighbours 1 Tc at 1.85 Å, 1 Na at 2.40 Å
F ×1 at 0.1758 0.2218 0.5620; neighbours 1 Tc at 1.90 Å, 1 Na at 2.24 Å
F ×1 at 0.4125 0.3365 0.9512; neighbours 1 Tc at 1.86 Å, 1 Na at 2.39 Å
F ×1 at 0.3350 0.7927 0.9402; neighbours 1 Tc at 1.90 Å, 1 Na at 2.24 Å
F ×1 at 0.7581 0.1543 0.4929; neighbours 1 Tc at 1.88 Å, 1 Na at 2.26 Å
F ×1 at 0.6638 0.7606 0.4880; neighbours 1 Tc at 1.85 Å, 1 Na at 2.38 Å
F ×1 at 0.7518 0.7110 0.0085; neighbours 1 Tc at 1.88 Å, 1 Na at 2.24 Å
F ×1 at 0.8418 0.3164 0.0172; neighbours 1 Tc at 1.85 Å, 1 Na at 2.42 Å
F ×1 at 0.1084 0.2154 0.7397; neighbours 1 N at 1.42 Å
F ×1 at 0.7119 0.9865 0.3323; neighbours 1 N at 1.32 Å
F ×1 at 0.3975 0.4025 0.7587; neighbours 1 N at 1.44 Å
F ×1 at 0.7628 0.5103 0.1710; neighbours 1 N at 1.32 Å
Volume 341.2 Å³ per formula unit, formation energy -26.16 eV per formula unit

Zn3S2O9
Space group P2_1/m (No. 11), 28 atoms in the conventional cell
Cell: a = 7.369 Å, b = 6.640 Å, c = 7.900 Å, β = 117.72 °
Zn ×2 at 0.5000 0.5000 0.0000; neighbours 6 O at 1.91–2.24 Å
Zn ×2 at 0.3818 0.7500 0.2573; neighbours 5 O at 1.92–2.17 Å
Zn ×2 at 0.1110 0.7500 0.7773; neighbours 5 O at 1.95–2.18 Å
S ×2 at 0.6581 0.7500 0.7144; neighbours 4 O at 1.46 Å
S ×2 at 0.9501 0.7500 0.2993; neighbours 4 O at 1.45–1.48 Å
O ×2 at 0.3768 0.7500 0.0079; neighbours 4 Zn at 1.91–1.96 Å
O ×4 at 0.4316 0.0708 0.2423; neighbours 1 S at 1.48 Å, 2 Zn at 2.17–2.24 Å
O ×4 at 0.1794 0.0703 0.7854; neighbours 1 S at 1.48 Å, 2 Zn at 2.18–2.22 Å
O ×2 at 0.1189 0.2500 0.1652; neighbours 1 S at 1.47 Å, 1 Zn at 1.95 Å
O ×2 at 0.3852 0.2500 0.4860; neighbours 1 S at 1.46 Å, 1 Zn at 1.95 Å
O ×2 at 0.9681 0.2500 0.4947; neighbours 1 S at 1.45 Å, 1 Zn at 1.95 Å
O ×2 at 0.1181 0.7500 0.2508; neighbours 1 S at 1.46 Å, 1 Zn at 1.92 Å
Volume 171.1 Å³ per formula unit, formation energy -24.25 eV per formula unit

CrP2O7
Space group C2/c (No. 15), 80 atoms in the conventional cell
Cell: a = 9.388 Å, b = 7.942 Å, c = 12.780 Å, β = 110.71 °
Cr ×8 at 0.8505 0.7285 0.3504; neighbours 6 O at 1.84–1.92 Å
P ×8 at 0.6647 0.4132 0.3656; neighbours 4 O at 1.50–1.58 Å
P ×8 at 0.8759 0.4553 0.0732; neighbours 4 O at 1.51–1.59 Å
O ×8 at 0.7748 0.4073 0.1375; neighbours 1 P at 1.51 Å, 1 Cr at 1.88 Å
O ×8 at 0.0218 0.5391 0.1472; neighbours 1 P at 1.52 Å, 1 Cr at 1.92 Å
O ×8 at 0.7972 0.7661 0.1995; neighbours 1 P at 1.55 Å, 1 Cr at 1.84 Å
O ×8 at 0.5141 0.3867 0.3789; neighbours 1 P at 1.50 Å, 1 Cr at 1.92 Å
O ×8 at 0.7073 0.9021 0.0141; neighbours 2 P at 1.58 Å
O ×8 at 0.5968 0.1929 0.9930; neighbours 1 P at 1.52 Å, 1 Cr at 1.90 Å
O ×8 at 0.8215 0.0835 0.1815; neighbours 1 P at 1.50 Å, 1 Cr at 1.91 Å
Volume 111.4 Å³ per formula unit, formation energy -22.66 eV per formula unit

Sr4Ru3O12
Space group P1 (No. 1), 76 atoms in the conventional cell
Cell: a = 5.480 Å, b = 9.662 Å, c = 18.076 Å, α = 89.97 °, β = 89.81 °, γ = 89.96 °
Sr: neighbours 11 to 12 O at 2.44–3.34 Å
Ru: neighbours 6 O at 1.79–2.10 Å
O: neighbours 1 to 2 Ru at 1.79–2.10 Å, 3 to 4 Sr at 2.44–3.34 Å
Volume 239.2 Å³ per formula unit, formation energy -37.23 eV per formula unit

Na2InTa3Si2P4O24
Space group P1 (No. 1), 108 atoms in the conventional cell
Cell: a = 8.704 Å, b = 8.710 Å, c = 22.242 Å, α = 89.82 °, β = 89.96 °, γ = 60.04 °
Na: neighbours 6 to 7 O at 2.28–3.00 Å
Ta: neighbours 6 O at 1.87–2.07 Å
In: neighbours 6 O at 2.02–2.17 Å
Si: neighbours 4 O at 1.56–1.65 Å
P: neighbours 4 O at 1.49–1.57 Å
O: neighbours 0 to 1 P at 1.49–1.57 Å, 0 to 1 In at 2.02–2.17 Å, 0 to 1 Ta at 1.87–2.07 Å, 0 to 1 Si at 1.56–1.65 Å, 0 to 1 Na at 2.28–3.00 Å
Volume 486.9 Å³ per formula unit, formation energy -100.27 eV per formula unit

Crystal structures (±0.05 eV/atom)

### Rb2Cu3H2S3O14
Space group P1 (No. 1), 96 atoms in the conventional cell
Cell: a = 4.901 Å, b = 15.904 Å, c = 16.919 Å, α = 89.82 °, β = 89.76 °, γ = 89.77 °
Rb: neighbours 8 to 11 O at 2.83–3.75 Å
Cu: neighbours 0 to 1 H at 1.56–1.58 Å, 4 to 5 O at 1.90–2.17 Å
H: neighbours 0 to 1 O at 0.99 Å, 0 to 2 Cu at 1.56–1.58 Å
S: neighbours 4 O at 1.44–1.51 Å
O: neighbours 0 to 1 S at 1.44–1.51 Å, 0 to 2 Rb at 2.83–3.75 Å, 0 to 3 Cu at 1.90–2.17 Å, 0 to 1 O at 1.47 Å, 0 to 1 H at 0.99 Å
Volume 329.7 Å³ per formula unit, formation energy -1.328 eV/atom

### Tl4Ba4Cu2O11
Space group P1 (No. 1), 21 atoms in the conventional cell
Cell: a = 5.503 Å, b = 5.514 Å, c = 11.842 Å, α = 103.20 °, β = 90.99 °, γ = 90.37 °
Ba ×1 at 0.4933 0.9131 0.8349; neighbours 9 O at 2.72–2.99 Å
Ba ×1 at 0.5078 0.0700 0.1552; neighbours 8 O at 2.63–2.98 Å
Ba ×1 at 0.0035 0.5736 0.1631; neighbours 9 O at 2.69–3.07 Å
Ba ×1 at 0.9918 0.4127 0.8358; neighbours 9 O at 2.71–3.19 Å
Tl ×1 at 0.4926 0.2808 0.5865; neighbours 4 O at 2.06–3.09 Å, 1 Tl at 2.85 Å
Tl ×1 at 0.4940 0.6952 0.4077; neighbours 3 O at 1.97–2.38 Å
Tl ×1 at 0.1096 0.1847 0.4165; neighbours 3 O at 2.05–2.38 Å, 1 Tl at 2.85 Å
Tl ×1 at 0.9740 0.7681 0.5973; neighbours 4 O at 2.00–2.35 Å
Cu ×1 at 0.4986 0.4921 0.9969; neighbours 4 O at 1.94–1.96 Å
Cu ×1 at 0.0001 0.9927 0.9985; neighbours 4 O at 1.94–1.96 Å
O ×1 at 0.4817 0.3823 0.7648; neighbours 1 Tl at 2.06 Å, 4 Ba at 2.83–2.91 Å
O ×1 at 0.5049 0.6020 0.2372; neighbours 1 Tl at 1.97 Å, 4 Ba at 2.87–2.96 Å
O ×1 at 0.0044 0.1217 0.2449; neighbours 1 Tl at 2.05 Å, 4 Ba at 2.87–2.98 Å
O ×1 at 0.9987 0.8829 0.7704; neighbours 1 Tl at 2.00 Å, 4 Ba at 2.81–2.89 Å
O ×1 at 0.7491 0.7440 0.0005; neighbours 2 Cu at 1.94 Å, 4 Ba at 2.64–2.73 Å
O ×1 at 0.2494 0.7438 0.0007; neighbours 2 Cu at 1.95 Å, 4 Ba at 2.64–2.73 Å
O ×1 at 0.2497 0.2437 0.0007; neighbours 2 Cu at 1.94 Å, 4 Ba at 2.65–2.73 Å
O ×1 at 0.7492 0.2435 0.0002; neighbours 2 Cu at 1.96 Å, 4 Ba at 2.63–2.72 Å
O ×1 at 0.5553 0.8332 0.5785; neighbours 4 Tl at 2.01–3.09 Å, 1 Ba at 2.99 Å
O ×1 at 0.8855 0.3502 0.5648; neighbours 3 Tl at 2.19–2.30 Å, 1 Ba at 3.19 Å
O ×1 at 0.0677 0.7609 0.4272; neighbours 3 Tl at 2.08–2.38 Å, 1 Ba at 3.07 Å
Volume 349.8 Å³ per formula unit, formation energy -1.624 eV/atom

### MgH4S2O9
Space group P2_1/c (No. 14), 64 atoms in the conventional cell
Cell: a = 8.555 Å, b = 4.947 Å, c = 16.058 Å, β = 110.10 °
Mg ×4 at 0.7577 0.7476 0.0109; neighbours 6 O at 2.04–2.07 Å
H ×4 at 0.4156 0.7334 0.7218; neighbours 1 O at 1.00 Å
H ×4 at 0.1518 0.4306 0.7314; neighbours 1 O at 1.00 Å
H ×4 at 0.3054 0.7108 0.8249; neighbours 1 O at 0.97 Å
H ×4 at 0.1941 0.8862 0.7478; neighbours 1 O at 0.97 Å
S ×4 at 0.5303 0.2413 0.8984; neighbours 4 O at 1.44–1.55 Å
S ×4 at 0.0022 0.7540 0.8896; neighbours 4 O at 1.44–1.56 Å
O ×4 at 0.6762 0.4084 0.9359; neighbours 1 S at 1.44 Å, 1 Mg at 2.04 Å
O ×4 at 0.5599 0.9610 0.9259; neighbours 1 S at 1.45 Å, 1 Mg at 2.06 Å
O ×4 at 0.3820 0.3496 0.9108; neighbours 1 S at 1.45 Å, 1 Mg at 2.07 Å
O ×4 at 0.4844 0.2498 0.7965; neighbours 1 H at 1.00 Å, 1 S at 1.55 Å
O ×4 at 0.8857 0.8515 0.9296; neighbours 1 S at 1.44 Å, 1 Mg at 2.04 Å
O ×4 at 0.8541 0.0706 0.0932; neighbours 1 S at 1.45 Å, 1 Mg at 2.06 Å
O ×4 at 0.9531 0.5273 0.0935; neighbours 1 S at 1.44 Å, 1 Mg at 2.05 Å
O ×4 at 0.0913 0.2560 0.7128; neighbours 1 H at 1.00 Å, 1 S at 1.56 Å
O ×4 at 0.2586 0.7796 0.2608; neighbours 2 H at 0.97 Å
Volume 159.6 Å³ per formula unit, formation energy -1.652 eV/atom

### TmNbO4
Space group C2/c (No. 15), 24 atoms in the conventional cell
Cell: a = 6.939 Å, b = 10.830 Å, c = 5.029 Å, β = 131.17 °
Tm ×4 at 0.0000 0.6291 0.7500; neighbours 8 O at 2.28–2.39 Å
Nb ×4 at 0.5000 0.3953 0.2500; neighbours 6 O at 1.85–2.36 Å
O ×8 at 0.3412 0.7111 0.8411; neighbours 1 Nb at 1.85 Å, 2 Tm at 2.28–2.34 Å
O ×8 at 0.7470 0.5314 0.2128; neighbours 2 Nb at 1.93–2.36 Å, 2 Tm at 2.29–2.39 Å
Volume 71.1 Å³ per formula unit, formation energy -3.457 eV/atom

### MgCu2Ni4O8
Space group P-1 (No. 2), 15 atoms in the conventional cell
Cell: a = 5.690 Å, b = 5.782 Å, c = 5.897 Å, α = 61.22 °, β = 61.68 °, γ = 89.61 °
Mg ×1 at 0.5000 0.5000 0.0000; neighbours 6 O at 2.03–2.19 Å
Cu ×1 at 0.0000 0.0000 0.5000; neighbours 6 O at 1.98–2.34 Å
Cu ×1 at 0.0000 0.5000 0.0000; neighbours 6 O at 1.97–2.36 Å
Ni ×1 at 0.5000 0.5000 0.5000; neighbours 6 O at 2.02–2.09 Å
Ni ×1 at 0.5000 0.0000 0.0000; neighbours 6 O at 2.01–2.10 Å
Ni ×1 at 0.5000 0.0000 0.5000; neighbours 6 O at 1.87–1.89 Å
Ni ×1 at 0.0000 0.0000 0.0000; neighbours 6 O at 2.04–2.18 Å
O ×2 at 0.7154 0.2034 0.5393; neighbours 3 Ni at 1.87–2.09 Å, 2 Cu at 1.98–2.36 Å
O ×2 at 0.2626 0.2764 0.9624; neighbours 2 Cu at 1.97–2.34 Å, 3 Ni at 2.02–2.08 Å, 1 Mg at 2.03 Å
O ×2 at 0.7234 0.2223 0.0676; neighbours 3 Ni at 1.89–2.10 Å, 1 Cu at 2.01 Å, 1 Mg at 2.05 Å
O ×2 at 0.7382 0.7741 0.4990; neighbours 3 Ni at 1.88–2.18 Å, 1 Cu at 1.99 Å, 1 Mg at 2.19 Å
Volume 143.4 Å³ per formula unit, formation energy -1.297 eV/atom

### Ce2Se3O9
Space group Pnma (No. 62), 56 atoms in the conventional cell
Cell: a = 8.325 Å, b = 14.121 Å, c = 6.999 Å
Ce ×8 at 0.6982 0.5628 0.8176; neighbours 10 O at 2.44–2.79 Å
Se ×8 at 0.5473 0.8747 0.3203; neighbours 3 O at 1.68–1.71 Å
Se ×4 at 0.0435 0.2500 0.4071; neighbours 3 O at 1.69 Å
O ×8 at 0.0734 0.9592 0.3527; neighbours 1 Se at 1.71 Å, 3 Ce at 2.55–2.70 Å
O ×8 at 0.3840 0.5737 0.4139; neighbours 1 Se at 1.68 Å, 2 Ce at 2.44–2.61 Å
O ×8 at 0.9441 0.8450 0.7409; neighbours 1 Se at 1.70 Å, 2 Ce at 2.49–2.52 Å
O ×8 at 0.7038 0.5978 0.4646; neighbours 1 Se at 1.69 Å, 2 Ce at 2.52–2.62 Å
O ×4 at 0.8419 0.2500 0.4356; neighbours 1 Se at 1.69 Å, 2 Ce at 2.79 Å
Volume 205.7 Å³ per formula unit, formation energy -2.132 eV/atom